# Lu–Te compounds (calculated, ±0.03 eV per atom of the compound)

compound  Te per Lu  formation energy per Lu (eV)  formation energy per Te (eV)
Lu8Te     0.12       -0.37                         -2.96
Lu7Te     0.14       -0.41                         -2.88
LuTe      1.00       -2.68                         -2.68
Lu2Te3    1.50       -3.94                         -2.63
LuTe3     3.00       -3.91                         -1.30

Lu7Te + 6 Te -> 7 LuTe: -15.89 ± 0.5 eV, or -2.65 per Te
Lu2Te3 + 3 Te → 2 LuTe3: 0.07 ± 0.3 eV, or 0.02 per Te